Crystal structure (computed, ±5 kJ/mol per atom)

### CaSi2
Space group R-3m (No. 166), 18 atoms in the conventional cell
Cell: a = 3.835 Å, c = 30.569 Å
Ca ×6 at 0.0000 0.0000 0.9190; neighbours 7 Si at 3.01–3.11 Å, 6 Ca at 3.84 Å
Si ×6 at 0.6667 0.3333 0.9858; neighbours 3 Si at 2.38 Å, 3 Ca at 3.01 Å
Si ×6 at 0.3333 0.6667 0.8493; neighbours 3 Si at 2.42 Å, 4 Ca at 3.07–3.11 Å
Volume 64.9 Å³ per formula unit, formation energy -108 kJ/mol